Relaxed crystal structures (calculated, from a machine-learned potential, ±0.05 eV/atom)

Pb4FeBiZr4O15
Space group Cc (No. 9), 100 atoms in the conventional cell
Cell: a = 10.064 Å, b = 28.956 Å, c = 5.839 Å, β = 124.81 °
Zr ×4 at 0.0735 0.4488 0.6690; neighbours 6 O at 2.03–2.18 Å
Zr ×4 at 0.0744 0.3503 0.1659; neighbours 6 O at 2.01–2.19 Å
Zr ×4 at 0.0731 0.0521 0.6711; neighbours 6 O at 2.01–2.20 Å
Zr ×4 at 0.0764 0.1509 0.1693; neighbours 6 O at 2.02–2.19 Å
Fe ×4 at 0.0773 0.2498 0.6851; neighbours 6 O at 1.92–2.24 Å
Bi ×4 at 0.8619 0.2506 0.0421; neighbours 6 O at 2.17–2.81 Å
Pb ×4 at 0.3450 0.3413 0.9856; neighbours 7 O at 2.35–3.00 Å
Pb ×4 at 0.8416 0.4524 0.9810; neighbours 6 O at 2.43–2.75 Å
Pb ×4 at 0.8528 0.3440 0.4814; neighbours 7 O at 2.35–3.01 Å
Pb ×4 at 0.8475 0.0484 0.9906; neighbours 6 O at 2.38–2.88 Å
O ×4 at 0.0305 0.3955 0.3806; neighbours 2 Zr at 2.03–2.14 Å, 2 Pb at 2.59–2.64 Å
O ×4 at 0.5777 0.3929 0.3865; neighbours 2 Zr at 2.01–2.09 Å, 2 Pb at 2.63–2.87 Å
O ×4 at 0.0296 0.4021 0.8792; neighbours 2 Zr at 2.04–2.09 Å, 2 Pb at 2.58–2.71 Å
O ×4 at 0.5349 0.4996 0.3670; neighbours 2 Zr at 2.05–2.20 Å, 2 Pb at 2.38–2.75 Å
O ×4 at 0.3167 0.3537 0.3836; neighbours 2 Zr at 2.01–2.16 Å, 2 Pb at 2.52–2.88 Å
O ×4 at 0.0761 0.4920 0.3663; neighbours 2 Zr at 2.06–2.18 Å, 2 Pb at 2.43–2.66 Å
O ×4 at 0.5785 0.4044 0.8829; neighbours 2 Zr at 2.02–2.13 Å, 2 Pb at 2.54–2.75 Å
O ×4 at 0.3164 0.4430 0.8714; neighbours 2 Zr at 2.03–2.14 Å, 2 Pb at 2.43–3.00 Å
O ×4 at 0.8164 0.4603 0.3734; neighbours 2 Zr at 2.05–2.16 Å, 2 Pb at 2.46–2.58 Å
O ×4 at 0.0303 0.2010 0.3742; neighbours 1 Zr at 2.09 Å, 1 Fe at 2.13 Å, 1 Bi at 2.22 Å, 1 Pb at 2.61 Å
O ×4 at 0.5771 0.1941 0.3640; neighbours 1 Fe at 1.93 Å, 1 Zr at 2.19 Å, 2 Pb at 2.35–2.58 Å
O ×4 at 0.0309 0.2048 0.8710; neighbours 1 Fe at 1.92 Å, 1 Zr at 2.19 Å, 1 Pb at 2.35 Å, 1 Bi at 2.75 Å
O ×4 at 0.3173 0.1649 0.3839; neighbours 2 Zr at 2.04–2.18 Å, 1 Bi at 2.56 Å, 1 Pb at 2.58 Å
O ×4 at 0.0652 0.2912 0.3642; neighbours 1 Zr at 2.10 Å, 1 Fe at 2.17 Å, 2 Bi at 2.17–2.81 Å, 1 Pb at 3.01 Å
O ×4 at 0.3114 0.2430 0.8580; neighbours 2 Fe at 1.97–2.24 Å, 1 Bi at 2.18 Å, 2 Pb at 2.59–2.91 Å
Volume 349.2 Å³ per formula unit, formation energy −2.428 eV/atom

ZrAuZn2
Space group F222 (No. 22), 16 atoms in the conventional cell
Cell: a = 6.436 Å, b = 6.452 Å, c = 6.469 Å
Zr ×4 at 0.0000 0.5000 0.0000; neighbours 10 Zn at 2.79–3.23 Å, 4 Au at 2.79 Å
Zn ×4 at 0.5000 0.5000 0.0000; neighbours 4 Au at 2.79 Å, 4 Zn at 2.79 Å, 6 Zr at 3.22–3.23 Å
Zn ×4 at 0.2500 0.7500 0.7500; neighbours 4 Zn at 2.79 Å, 4 Zr at 2.79 Å, 2 Au at 3.22 Å
Au ×4 at 0.7500 0.7500 0.7500; neighbours 4 Zr at 2.79 Å, 6 Zn at 2.79–3.22 Å
Volume 67.2 Å³ per formula unit, formation energy −0.366 eV/atom

Pb4SnN4
Space group P-1 (No. 2), 18 atoms in the conventional cell
Cell: a = 6.349 Å, b = 7.155 Å, c = 8.397 Å, α = 80.96 °, β = 78.00 °, γ = 67.87 °
Sn ×2 at 0.4463 0.8164 0.2197; neighbours 4 N at 2.06–2.13 Å
Pb ×2 at 0.6238 0.6585 0.8362; neighbours 3 N at 2.26–2.56 Å
Pb ×2 at 0.0014 0.2318 0.0109; neighbours 3 N at 2.29–2.41 Å
Pb ×2 at 0.8045 0.4248 0.4103; neighbours 3 N at 2.30–2.41 Å
Pb ×2 at 0.7785 0.9675 0.3873; neighbours 3 N at 2.27–2.35 Å
N ×2 at 0.4496 0.5269 0.3309; neighbours 1 Sn at 2.13 Å, 3 Pb at 2.29–2.41 Å
N ×2 at 0.2820 0.8923 0.0188; neighbours 1 Sn at 2.06 Å, 3 Pb at 2.36–2.56 Å
N ×2 at 0.7986 0.7168 0.2422; neighbours 1 Sn at 2.12 Å, 3 Pb at 2.27–2.32 Å
N ×2 at 0.6055 0.9311 0.6548; neighbours 1 Sn at 2.12 Å, 3 Pb at 2.26–2.35 Å
Volume 172.2 Å³ per formula unit, formation energy 0.580 eV/atom

Mn3Sn
Space group P6_3/mmc (No. 194), 8 atoms in the conventional cell
Cell: a = 5.714 Å, c = 4.597 Å
Mn ×6 at 0.8377 0.6754 0.7500; neighbours 8 Mn at 2.78–2.93 Å, 4 Sn at 2.85 Å
Sn ×2 at 0.6667 0.3333 0.2500; neighbours 12 Mn at 2.85 Å
Volume 65.0 Å³ per formula unit, formation energy −0.022 eV/atom
Same arrangement of atoms: Sr3Ho, Sr3Tb, Ca3W, BaAc3

Li7Co3Mn2O12
Space group P1 (No. 1), 24 atoms in the conventional cell
Cell: a = 4.864 Å, b = 4.960 Å, c = 8.448 Å, α = 73.39 °, β = 89.98 °, γ = 80.37 °
Li ×1 at 0.7548 0.4893 0.0915; neighbours 6 O at 1.97–2.15 Å
Li ×1 at 0.2500 0.5010 0.9101; neighbours 6 O at 2.02–2.10 Å
Li ×1 at 0.7468 0.5111 0.7394; neighbours 6 O at 1.93–2.15 Å
Li ×1 at 0.7674 0.5007 0.4227; neighbours 6 O at 2.01–2.22 Å
Li ×1 at 0.2392 0.4882 0.2656; neighbours 6 O at 1.96–2.21 Å
Li ×1 at 0.2370 0.5110 0.5734; neighbours 6 O at 1.96–2.16 Å
Li ×1 at 0.9995 0.0010 0.3428; neighbours 6 O at 1.95–2.11 Å
Mn ×1 at 0.0009 0.9984 0.0003; neighbours 6 O at 1.88–1.92 Å
Mn ×1 at 0.5000 0.9974 0.1749; neighbours 6 O at 1.82–2.00 Å
Co ×1 at 0.5004 0.0003 0.8315; neighbours 6 O at 1.89–1.95 Å
Co ×1 at 0.9999 0.0016 0.6632; neighbours 6 O at 1.88–1.95 Å
Co ×1 at 0.5003 0.0015 0.4989; neighbours 6 O at 1.91–1.93 Å
O ×1 at 0.8636 0.7717 0.1918; neighbours 2 Mn at 1.88–1.91 Å, 4 Li at 1.97–2.13 Å
O ×1 at 0.3654 0.7777 0.0361; neighbours 2 Mn at 1.90–1.99 Å, 1 Co at 1.95 Å, 3 Li at 2.10–2.21 Å
O ×1 at 0.8702 0.7803 0.8707; neighbours 2 Co at 1.92–1.95 Å, 1 Mn at 1.92 Å, 3 Li at 2.08–2.15 Å
O ×1 at 0.8652 0.7738 0.5470; neighbours 2 Co at 1.88–1.91 Å, 4 Li at 1.93–2.05 Å
O ×1 at 0.3955 0.7705 0.3678; neighbours 1 Mn at 1.82 Å, 1 Co at 1.93 Å, 4 Li at 2.03–2.08 Å
O ×1 at 0.3712 0.7853 0.7036; neighbours 3 Co at 1.89–1.92 Å, 3 Li at 2.05–2.15 Å
O ×1 at 0.6350 0.2216 0.9628; neighbours 2 Mn at 1.91–2.00 Å, 1 Co at 1.95 Å, 3 Li at 2.09–2.15 Å
O ×1 at 0.1307 0.2193 0.7984; neighbours 2 Co at 1.91–1.95 Å, 1 Mn at 1.92 Å, 3 Li at 2.05–2.16 Å
O ×1 at 0.6293 0.2154 0.6318; neighbours 3 Co at 1.89–1.92 Å, 3 Li at 2.08–2.16 Å
O ×1 at 0.6056 0.2276 0.2895; neighbours 1 Mn at 1.83 Å, 1 Co at 1.93 Å, 4 Li at 1.99–2.22 Å
O ×1 at 0.1373 0.2244 0.1156; neighbours 2 Mn at 1.88–1.91 Å, 4 Li at 2.02–2.17 Å
O ×1 at 0.1346 0.2309 0.4707; neighbours 2 Co at 1.89–1.92 Å, 4 Li at 1.96–2.01 Å
Volume 192.3 Å³ per formula unit, formation energy −1.962 eV/atom

CsMg14Zr
Space group P-6m2 (No. 187), 16 atoms in the conventional cell
Cell: a = 6.606 Å, c = 10.533 Å
Cs ×1 at 0.0000 0.0000 0.5000; neighbours 18 Mg at 3.30–4.59 Å
Mg ×3 at 0.9956 0.4978 0.0000; neighbours 10 Mg at 3.08–3.35 Å, 2 Zr at 3.30 Å
Mg ×3 at 0.0104 0.5052 0.5000; neighbours 10 Mg at 3.20–3.41 Å, 2 Cs at 3.30 Å
Mg ×6 at 0.1700 0.8300 0.2297; neighbours 10 Mg at 3.08–3.40 Å, 1 Zr at 3.10 Å, 1 Cs at 3.45 Å
Mg ×2 at 0.6667 0.3333 0.2567; neighbours 12 Mg at 3.23–3.32 Å, 3 Cs at 4.59 Å
Zr ×1 at 0.0000 0.0000 0.0000; neighbours 12 Mg at 3.10–3.30 Å
Volume 398.1 Å³ per formula unit, formation energy 0.183 eV/atom
Same arrangement of atoms: RbMg14Ni

Ba2MgCuHgO4
Space group P4/mmm (No. 123), 9 atoms in the conventional cell
Cell: a = 3.892 Å, c = 10.179 Å
Ba ×2 at 0.0000 0.0000 0.6820; neighbours 8 O at 2.69–2.97 Å
Mg ×1 at 0.0000 0.0000 0.0000
Cu ×1 at 0.5000 0.5000 0.5000; neighbours 4 O at 1.95 Å
Hg ×1 at 0.5000 0.5000 0.0000; neighbours 2 O at 2.13 Å
O ×2 at 0.5000 0.5000 0.7906; neighbours 1 Hg at 2.13 Å, 4 Ba at 2.97 Å
O ×2 at 0.5000 0.0000 0.5000; neighbours 2 Cu at 1.95 Å, 4 Ba at 2.69 Å
Volume 154.2 Å³ per formula unit, formation energy −1.464 eV/atom

Si3H
Space group R-3m (No. 166), 24 atoms in the conventional cell
Cell: a = 3.828 Å, c = 33.388 Å
Si ×6 at 0.6667 0.3333 0.9173; neighbours 4 Si at 2.34–2.36 Å
Si ×6 at 0.6667 0.3333 0.9879; neighbours 4 Si at 2.35 Å
Si ×6 at 0.3333 0.6667 0.8944; neighbours 1 H at 1.49 Å, 3 Si at 2.34 Å
H ×6 at 0.3333 0.6667 0.8499; neighbours 1 Si at 1.49 Å
Volume 70.6 Å³ per formula unit, formation energy 0.047 eV/atom